## Crystal structures of MgZnLa2SbO6 (calculated, machine-learned potential, ±7 meV/atom)

A) P1, 166.9 Å³ per formula unit, relative energy 0 meV/atom; a = 5.734 Å, b = 5.825 Å, c = 5.945 Å, α = 67.9 °, β = 81.2 °, γ = 65.1 °
   La: 6 O at 2.34–2.65 Å
   Mg: 4 O at 2.01–2.06 Å
   Zn: 4 O at 1.98–2.03 Å
   Sb: 3 O at 1.99–2.30 Å
   O: 0 to 1 Zn at 1.98–2.03 Å, 0 to 1 Mg at 2.01–2.06 Å, 2 La at 2.34–2.65 Å, 0 to 1 Sb at 1.99–2.30 Å
B) P1, 171.8 Å³ per formula unit, relative energy 42 meV/atom; a = 5.715 Å, b = 5.988 Å, c = 6.223 Å, α = 111.1 °, β = 116.3 °, γ = 93.4 °
   La: 6 O at 2.26–3.30 Å
   Mg: 4 O at 1.95–2.04 Å
   Zn: 4 O at 1.95–2.17 Å
   Sb: 2 O at 2.00 Å
   O: 0 to 1 Zn at 1.95–2.17 Å, 0 to 1 Mg at 1.95–2.04 Å, 2 La at 2.26–3.30 Å, 0 to 1 Sb at 2.00 Å
C) R3, 195.2 Å³ per formula unit, relative energy 106 meV/atom; a = 5.911 Å, c = 19.350 Å
   La: 6 O at 2.27–2.84 Å
   Mg: 3 O at 1.87 Å
   Zn: 3 O at 2.07 Å
   Sb: 3 O at 2.01 Å
   O: 0 to 1 Sb at 2.01 Å, 0 to 1 Zn at 2.07 Å, 2 La at 2.27–2.84 Å, 0 to 1 Mg at 1.87 Å

* * *

## Crystal structures of MgZnNiMnTi4O12 (±13 kJ/mol)

a) R3, 205.4 Å³ per formula unit, relative energy 0.0 kJ/mol; a = 5.057 Å, c = 27.816 Å
   Mg: 6 O at 2.04–2.15 Å
   Ti: 6 O at 1.86–2.10 Å
   Mn: 6 O at 2.08–2.23 Å
   Zn: 6 O at 2.02–2.25 Å
   Ni: 6 O at 2.05–2.11 Å
   O: 2 Ti at 1.86–2.10 Å, 0 to 1 Ni at 2.05–2.11 Å, 0 to 1 Mg at 2.04–2.15 Å, 0 to 1 Mn at 2.08–2.23 Å, 0 to 1 Zn at 2.02–2.25 Å
b) P1, 205.4 Å³ per formula unit, relative energy 1.5 kJ/mol; a = 5.058 Å, b = 5.473 Å, c = 8.766 Å, α = 105.4 °, β = 90.0 °, γ = 117.5 °
   Mg: 6 O at 2.03–2.16 Å
   Ti: 6 O at 1.85–2.12 Å
   Mn: 6 O at 2.07–2.25 Å
   Zn: 6 O at 2.01–2.24 Å
   Ni: 6 O at 2.05–2.12 Å
   O: 2 Ti at 1.85–2.12 Å, 0 to 1 Ni at 2.05–2.12 Å, 0 to 1 Mg at 2.03–2.16 Å, 0 to 1 Mn at 2.07–2.25 Å, 0 to 1 Zn at 2.01–2.24 Å

* * *

## Crystal structures of MgZnO2 (±3 kJ/mol)

A) R-3m, 37.6 Å³ per formula unit, energy above the lowest 0.0 kJ/mol; a = 2.989 Å, c = 14.583 Å
   Mg (0.667, 0.333, 0.333): 6 O at 2.09 Å
   Zn (0.000, 0.000, 0.500): 6 O at 2.13 Å
   O (0.333, 0.667, 0.415): 3 Mg at 2.09 Å, 3 Zn at 2.13 Å

B) P3m1, 47.0 Å³ per formula unit, energy above the lowest 2.9 kJ/mol; a = 3.259 Å, c = 5.113 Å
   Mg (0.667, 0.333, 0.497): 4 O at 1.96–1.98 Å
   Zn (0.000, 0.000, 0.002): 4 O at 1.98 Å
   O (0.667, 0.333, 0.884): 3 Zn at 1.98 Å, 1 Mg at 1.98 Å
   O (0.000, 0.000, 0.390): 3 Mg at 1.96 Å, 1 Zn at 1.98 Å

* * *

## Crystal structures of MgZnRe2O8 (±1.9 kcal/mol)

a) P1, 182.5 Å³ per formula unit, energy above the lowest 15.7 kcal/mol
   Mg: 4 O at 1.92–1.97 Å
   Zn: 5 O at 1.98–2.26 Å
   Re: 4 O at 1.70–1.94 Å
   O: 1 Re at 1.70–1.94 Å, 0 to 1 Mg at 1.92–1.97 Å, 0 to 1 Zn at 1.98–2.26 Å

b) C2/m, 147.0 Å³ per formula unit, energy above the lowest 0.0 kcal/mol
   Mg: 6 O at 2.01–2.11 Å
   Zn: 6 O at 1.97–2.17 Å
   Re: 5 O at 1.79–2.11 Å, 1 Re at 2.63 Å
   O: 1 to 2 Re at 1.79–2.11 Å, 0 to 1 Zn at 1.97–2.17 Å, 0 to 1 Mg at 2.01–2.11 Å